# Polymorphs of Li3FeS3 (calculated, ±5 kJ/mol)

a) P2_1/c, 120.4 Å³ per formula unit, relative energy 0.0 kJ/mol
   Li: 4 S at 2.39–2.73 Å
   Li: 4 S at 2.51–2.54 Å
   Li: 5 S at 2.46–2.81 Å
   Fe: 4 S at 2.22–2.25 Å
   S: 1 Fe at 2.24 Å, 6 Li at 2.42–2.81 Å
   S: 2 Fe at 2.22–2.25 Å, 2 Li at 2.51–2.77 Å
   S: 1 Fe at 2.22 Å, 5 Li at 2.39–2.73 Å

b) P2_1/c, 126.0 Å³ per formula unit, relative energy 8.0 kJ/mol
   Li: 4 S at 2.34–2.69 Å
   Li: 4 S at 2.36–2.57 Å
   Li: 4 S at 2.37–2.54 Å
   Fe: 4 S at 2.23–2.33 Å
   S: 1 Fe at 2.23 Å, 4 Li at 2.38–2.47 Å
   S: 1 Fe at 2.24 Å, 4 Li at 2.34–2.40 Å
   S: 2 Fe at 2.33 Å, 4 Li at 2.49–2.69 Å

c) P2_1/c, 121.3 Å³ per formula unit, relative energy 1.0 kJ/mol
   Li: 4 S at 2.35–2.86 Å
   Li: 4 S at 2.48–2.58 Å
   Li: 4 S at 2.44–2.49 Å
   Fe: 4 S at 2.21–2.29 Å
   S: 2 Fe at 2.28–2.29 Å, 3 Li at 2.49–2.86 Å
   S: 1 Fe at 2.21 Å, 4 Li at 2.41–2.51 Å
   S: 1 Fe at 2.26 Å, 5 Li at 2.35–2.58 Å

---

# Polymorphs of Li3FeTi3P6O24 (±6 kcal/mol)

A) P1, 475.9 Å³ per formula unit, energy above the lowest 289.2 kcal/mol; a = 8.571 Å, b = 8.662 Å, c = 14.909 Å, α = 77.5 °, β = 76.9 °, γ = 62.9 °
   Li: 4 O at 1.81–2.23 Å
   Ti: 5 to 6 O at 1.64–2.68 Å
   Fe: 5 O at 1.94–2.31 Å
   P: 3 to 4 O at 1.46–1.80 Å
   O: 0 to 1 O at 1.48–1.49 Å, 0 to 2 P at 1.46–1.80 Å, 0 to 2 Li at 1.81–2.23 Å, 0 to 2 Ti at 1.64–2.68 Å, 0 to 1 Fe at 1.94–2.31 Å
B) P1, 436.1 Å³ per formula unit, energy above the lowest 0.9 kcal/mol; a = 8.469 Å, b = 8.476 Å, c = 14.779 Å, α = 90.2 °, β = 106.5 °, γ = 119.5 °
   Li: 4 to 6 O at 1.88–2.44 Å
   Ti: 6 O at 1.84–2.03 Å
   Fe: 6 O at 1.90–2.08 Å
   P: 4 O at 1.49–1.55 Å
   O: 1 P at 1.49–1.55 Å, 0 to 1 Ti at 1.84–2.03 Å, 0 to 2 Li at 1.88–2.44 Å, 0 to 1 Fe at 1.90–2.08 Å
C) R3, 438.7 Å³ per formula unit, energy above the lowest 0.0 kcal/mol; a = 8.260 Å, c = 22.274 Å
   Li: 4 O at 1.98–2.03 Å
   Ti: 6 O at 1.86–2.04 Å
   Fe: 6 O at 1.98–2.01 Å
   P: 4 O at 1.51–1.55 Å
   O: 1 P at 1.51–1.55 Å, 0 to 1 Li at 1.98–2.03 Å, 0 to 1 Ti at 1.86–2.04 Å, 0 to 1 Fe at 1.98–2.01 Å

---

# Polymorphs of Li3FeV4O12 (±13 kJ/mol)

a) P1, 189.3 Å³ per formula unit, relative energy 0.0 kJ/mol; a = 4.937 Å, b = 5.273 Å, c = 7.306 Å, α = 95.6 °, β = 90.5 °, γ = 90.2 °
   Li: 6 O at 1.95–2.25 Å
   V: 6 O at 1.67–2.28 Å
   Fe: 6 O at 1.94–2.15 Å
   O: 2 V at 1.67–2.28 Å, 1 to 2 Li at 1.95–2.25 Å, 0 to 1 Fe at 1.94–2.15 Å

b) C2, 231.6 Å³ per formula unit, relative energy 13.2 kJ/mol; a = 12.102 Å, b = 8.489 Å, c = 10.439 Å, β = 120.2 °
   Li: 4 to 6 O at 1.92–2.30 Å
   V: 4 to 5 O at 1.63–2.11 Å
   Fe: 6 O at 1.95–2.15 Å
   O: 1 to 2 V at 1.63–2.11 Å, 0 to 2 Li at 1.92–2.30 Å, 0 to 1 Fe at 1.95–2.15 Å

c) C2, 227.1 Å³ per formula unit, relative energy 2.6 kJ/mol; a = 10.592 Å, b = 8.364 Å, c = 5.534 Å, β = 112.1 °
   Li: 4 to 6 O at 1.99–2.38 Å
   V: 4 to 5 O at 1.67–2.09 Å
   Fe: 6 O at 1.93–2.03 Å
   O: 1 to 2 V at 1.67–2.09 Å, 0 to 1 Fe at 1.93–2.03 Å, 1 to 2 Li at 1.99–2.38 Å

---

# Polymorphs of Li3H2B5O10 (±3 kcal/mol)

A) P4_12_12, 166.9 Å³ per formula unit, relative energy 0.0 kcal/mol
   Li: 5 to 6 O at 1.95–2.43 Å
   B: 3 to 4 O at 1.35–1.49 Å
   H: 1 O at 0.97 Å
   O: 1 to 2 B at 1.35–1.49 Å, 1 to 2 Li at 1.95–2.43 Å, 0 to 1 H at 0.97 Å
B) P4_32_12, 166.9 Å³ per formula unit, relative energy 0.0 kcal/mol
   Li: 5 to 6 O at 1.95–2.43 Å
   B: 3 to 4 O at 1.35–1.49 Å
   H: 1 O at 0.97 Å
   O: 1 to 2 B at 1.35–1.49 Å, 1 to 2 Li at 1.95–2.43 Å, 0 to 1 H at 0.97 Å